Crystal structures of Li10SiP2O12 (computed, from a machine-learned potential, ±16 kJ/mol)

1) P1, 239.4 Å³ per formula unit, energy above the lowest 0.0 kJ/mol
   Li: 4 to 6 O at 1.81–2.43 Å
   Si: 4 O at 1.62–1.66 Å
   P: 4 O at 1.53–1.56 Å
   O: 0 to 1 P at 1.53–1.56 Å, 3 to 5 Li at 1.81–2.43 Å, 0 to 1 Si at 1.62–1.66 Å

2) P4_2mc, 241.8 Å³ per formula unit, energy above the lowest 102.2 kJ/mol
   Li: 4 to 6 O at 1.89–2.16 Å
   Si: 4 O at 1.64 Å
   P: 4 O at 1.53–1.55 Å
   O: 0 to 1 P at 1.53–1.55 Å, 3 to 5 Li at 1.89–2.16 Å, 0 to 1 Si at 1.64 Å

* * *

Relaxed crystal structures (±6 kJ/mol per atom)

### MgSiP2
Space group I-42d (No. 122), 16 atoms in the conventional cell
Cell: a = 5.694 Å, c = 10.145 Å
Mg ×4 at 0.5000 0.5000 0.0000; neighbours 4 P at 2.53 Å
Si ×4 at 0.5000 0.5000 0.5000; neighbours 4 P at 2.25 Å
P ×8 at 0.2500 0.7917 0.8750; neighbours 2 Si at 2.25 Å, 2 Mg at 2.53 Å
Volume 82.2 Å³ per formula unit, formation energy −199 kJ/mol
Same arrangement of atoms: LiAlTe2, MgSiSb2, AgAlSe2, MgSiAs2

---

### Cr2Mo3O12
Space group P2_1/c (No. 14), 136 atoms in the conventional cell
Cell: a = 15.611 Å, b = 9.139 Å, c = 15.547 Å, β = 109.18 °
Cr ×4 at 0.6844 0.4736 0.5674; neighbours 6 O at 1.93–1.97 Å
Cr ×4 at 0.0839 0.0171 0.1888; neighbours 6 O at 1.94–1.97 Å
Cr ×4 at 0.1815 0.4650 0.0627; neighbours 6 O at 1.95–1.98 Å
Cr ×4 at 0.4537 0.5402 0.8257; neighbours 6 O at 1.95–1.97 Å
Mo ×4 at 0.2880 0.1309 0.1387; neighbours 4 O at 1.75 Å
Mo ×4 at 0.4797 0.2546 0.4831; neighbours 4 O at 1.76–1.77 Å
Mo ×4 at 0.9875 0.2525 0.4946; neighbours 4 O at 1.75–1.77 Å
Mo ×4 at 0.3630 0.6278 0.2233; neighbours 4 O at 1.76 Å
Mo ×4 at 0.1155 0.3842 0.2662; neighbours 4 O at 1.75 Å
Mo ×4 at 0.7495 0.3873 0.1097; neighbours 4 O at 1.76 Å
O ×4 at 0.6229 0.6032 0.2580; neighbours 1 Mo at 1.76 Å, 1 Cr at 1.95 Å
O ×4 at 0.7470 0.2114 0.0626; neighbours 1 Mo at 1.76 Å, 1 Cr at 1.97 Å
O ×4 at 0.9996 0.6346 0.4097; neighbours 1 Mo at 1.77 Å, 1 Cr at 1.97 Å
O ×4 at 0.9043 0.6878 0.9995; neighbours 1 Mo at 1.76 Å, 1 Cr at 1.96 Å
O ×4 at 0.6726 0.0899 0.1830; neighbours 1 Mo at 1.76 Å, 1 Cr at 1.95 Å
O ×4 at 0.8902 0.8086 0.7343; neighbours 1 Mo at 1.76 Å, 1 Cr at 1.95 Å
O ×4 at 0.3570 0.5752 0.8783; neighbours 1 Mo at 1.77 Å, 1 Cr at 1.96 Å
O ×4 at 0.0562 0.6498 0.6073; neighbours 1 Mo at 1.75 Å, 1 Cr at 1.94 Å
O ×4 at 0.3086 0.4618 0.5486; neighbours 1 Mo at 1.76 Å, 1 Cr at 1.93 Å
O ×4 at 0.1665 0.6060 0.7824; neighbours 1 Mo at 1.76 Å, 1 Cr at 1.95 Å
O ×4 at 0.0122 0.4622 0.2644; neighbours 1 Mo at 1.76 Å, 1 Cr at 1.94 Å
O ×4 at 0.7996 0.5635 0.6331; neighbours 1 Mo at 1.75 Å, 1 Cr at 1.93 Å
O ×4 at 0.2678 0.8821 0.6232; neighbours 1 Mo at 1.77 Å, 1 Cr at 1.95 Å
O ×4 at 0.4316 0.8820 0.9959; neighbours 1 Mo at 1.76 Å, 1 Cr at 1.94 Å
O ×4 at 0.4742 0.3115 0.0884; neighbours 1 Mo at 1.77 Å, 1 Cr at 1.97 Å
O ×4 at 0.5526 0.0016 0.2789; neighbours 1 Mo at 1.76 Å, 1 Cr at 1.95 Å
O ×4 at 0.5947 0.3081 0.2667; neighbours 1 Mo at 1.76 Å, 1 Cr at 1.96 Å
O ×4 at 0.1855 0.0659 0.1476; neighbours 1 Mo at 1.75 Å, 1 Cr at 1.95 Å
O ×4 at 0.0866 0.8923 0.5044; neighbours 1 Mo at 1.76 Å, 1 Cr at 1.96 Å
O ×4 at 0.3769 0.3420 0.4241; neighbours 1 Mo at 1.76 Å, 1 Cr at 1.96 Å
O ×4 at 0.4986 0.8889 0.5824; neighbours 1 Mo at 1.76 Å, 1 Cr at 1.95 Å
O ×4 at 0.8609 0.5548 0.8313; neighbours 1 Mo at 1.76 Å, 1 Cr at 1.98 Å
O ×4 at 0.7245 0.8208 0.3815; neighbours 1 Mo at 1.76 Å, 1 Cr at 1.95 Å
O ×4 at 0.7731 0.9788 0.5396; neighbours 1 Mo at 1.76 Å, 1 Cr at 1.95 Å
Volume 261.9 Å³ per formula unit, formation energy −3380 kJ/mol

---

### U2NiC3
Space group Pnma (No. 62), 24 atoms in the conventional cell
Cell: a = 6.359 Å, b = 3.545 Å, c = 13.127 Å
U ×4 at 0.7511 0.2500 0.0223; neighbours 8 C at 2.36–2.77 Å, 3 Ni at 2.76–2.99 Å, 11 U at 3.41–4.67 Å
U ×4 at 0.6255 0.2500 0.2919; neighbours 8 C at 2.32–3.03 Å, 4 Ni at 2.69–2.99 Å, 13 U at 3.36–4.89 Å
Ni ×4 at 0.5125 0.2500 0.8466; neighbours 4 C at 2.05–2.42 Å, 7 U at 2.69–2.99 Å
C ×4 at 0.6799 0.2500 0.6808; neighbours 1 C at 1.46 Å, 2 Ni at 2.15–2.42 Å, 6 U at 2.61–2.77 Å
C ×4 at 0.5238 0.2500 0.5991; neighbours 1 C at 1.46 Å, 5 U at 2.36–2.49 Å
C ×4 at 0.8964 0.2500 0.4105; neighbours 2 Ni at 2.05 Å, 5 U at 2.32–3.03 Å
Volume 74.0 Å³ per formula unit, formation energy −200 kJ/mol

---

### DyP3O9
Space group Cc (No. 9), 52 atoms in the conventional cell
Cell: a = 14.202 Å, b = 6.705 Å, c = 10.038 Å, β = 127.84 °
Dy ×4 at 0.9436 0.2683 0.2422; neighbours 6 O at 2.24–2.27 Å
P ×4 at 0.7898 0.3939 0.4040; neighbours 4 O at 1.48–1.58 Å
P ×4 at 0.7011 0.9160 0.0171; neighbours 4 O at 1.48–1.59 Å
P ×4 at 0.5963 0.5881 0.0775; neighbours 4 O at 1.48–1.59 Å
O ×4 at 0.1718 0.0767 0.7175; neighbours 2 P at 1.58 Å
O ×4 at 0.8005 0.5492 0.5181; neighbours 1 P at 1.48 Å, 1 Dy at 2.25 Å
O ×4 at 0.7630 0.1843 0.4455; neighbours 2 P at 1.58 Å
O ×4 at 0.6967 0.7436 0.1223; neighbours 2 P at 1.59 Å
O ×4 at 0.3929 0.1302 0.9027; neighbours 1 P at 1.48 Å, 1 Dy at 2.24 Å
O ×4 at 0.7853 0.0686 0.1392; neighbours 1 P at 1.48 Å, 1 Dy at 2.25 Å
O ×4 at 0.0140 0.8164 0.6025; neighbours 1 P at 1.48 Å, 1 Dy at 2.24 Å
O ×4 at 0.0447 0.9932 0.9125; neighbours 1 P at 1.48 Å, 1 Dy at 2.25 Å
O ×4 at 0.0786 0.4800 0.8741; neighbours 1 P at 1.49 Å, 1 Dy at 2.27 Å
Volume 188.7 Å³ per formula unit, formation energy −3556 kJ/mol

* * *

Crystal structures of SiP2 (±0.5 kcal/mol)

A) Pa-3, 46.0 Å³ per formula unit, energy above the lowest 0.0 kcal/mol; a = 5.687 Å
   Si (0.500, 0.000, 0.000): 6 P at 2.39 Å
   P (0.109, 0.109, 0.109): 1 P at 2.16 Å, 3 Si at 2.39 Å

B) Pbam, 60.1 Å³ per formula unit, energy above the lowest 1.9 kcal/mol; a = 9.794 Å, b = 14.288 Å, c = 3.433 Å
   Si (0.088, 0.352, 0.000): 4 P at 2.24–2.27 Å
   Si (0.305, 0.233, 0.500): 4 P at 2.25–2.32 Å
   P (0.163, 0.204, 0.000): 3 Si at 2.24 Å
   P (0.271, 0.450, 0.000): 2 P at 2.26 Å, 1 Si at 2.27 Å
   P (0.388, 0.386, 0.500): 2 P at 2.26 Å, 1 Si at 2.32 Å
   P (0.452, 0.111, 0.500): 3 Si at 2.24–2.26 Å

* * *

Relaxed crystal structure (±0.05 eV per atom)

### SiP
Space group Cmc2_1 (No. 36), 48 atoms in the conventional cell
Cell: a = 3.504 Å, b = 20.454 Å, c = 13.577 Å
Si ×4 at 0.5000 0.1707 0.7377; neighbours 3 P at 2.27–2.29 Å, 1 Si at 2.34 Å
Si ×4 at 0.5000 0.0599 0.7800; neighbours 3 P at 2.27–2.29 Å, 1 Si at 2.34 Å
Si ×4 at 0.5000 0.4356 0.6802; neighbours 3 P at 2.26 Å, 1 Si at 2.33 Å
Si ×4 at 0.5000 0.4325 0.8519; neighbours 3 P at 2.26 Å, 1 Si at 2.33 Å
Si ×4 at 0.0000 0.2951 0.8365; neighbours 3 P at 2.26 Å, 1 Si at 2.33 Å
Si ×4 at 0.0000 0.2980 0.6649; neighbours 3 P at 2.26 Å, 1 Si at 2.33 Å
P ×4 at 0.0000 0.4998 0.6373; neighbours 3 Si at 2.27–2.29 Å
P ×4 at 0.5000 0.2311 0.8797; neighbours 3 Si at 2.26–2.29 Å
P ×4 at 0.5000 0.3445 0.5866; neighbours 3 Si at 2.26 Å
P ×4 at 0.0000 0.0409 0.8826; neighbours 3 Si at 2.26 Å
P ×4 at 0.0000 0.1893 0.6350; neighbours 3 Si at 2.26 Å
P ×4 at 0.0000 0.3861 0.9304; neighbours 3 Si at 2.26 Å
Volume 40.5 Å³ per formula unit, formation energy −0.34 eV per formula unit

* * *

Isostructural E4Si2S3O7, E = La, Ce, Pr, Nd, Sm, Gd, Tb, Dy, Ho, Er and Tm, I4_1/amd (No. 141) (±0.03 eV per atom)

| compound | a (Å) | c (Å) | volume per formula unit (Å³) | E–O distance (Å) | energy of formation (eV per formula unit) |
| --- | --- | --- | --- | --- | --- |
| La4Si2S3O7 | 12.087 | 14.358 | 262.2 | 2.42 | -52.66 |
| Ce4Si2S3O7 | 11.979 | 14.192 | 254.6 | 2.39 | -52.41 |
| Pr4Si2S3O7 | 11.918 | 14.096 | 250.3 | 2.37 | -51.96 |
| Nd4Si2S3O7 | 11.864 | 14.020 | 246.7 | 2.36 | -51.95 |
| Sm4Si2S3O7 | 11.779 | 13.874 | 240.6 | 2.33 | -51.65 |
| Gd4Si2S3O7 | 11.699 | 13.754 | 235.3 | 2.31 | -51.79 |
| Tb4Si2S3O7 | 11.654 | 13.664 | 232.0 | 2.29 | -51.84 |
| Dy4Si2S3O7 | 11.636 | 13.596 | 230.1 | 2.28 | -51.82 |
| Ho4Si2S3O7 | 11.596 | 13.540 | 227.6 | 2.26 | -51.88 |
| Er4Si2S3O7 | 11.566 | 13.487 | 225.5 | 2.26 | -51.92 |
| Tm4Si2S3O7 | 11.538 | 13.429 | 223.5 | 2.24 | -51.53 |

* * *

Isostructural Z2SiS5, Z = La, Ce, Pr and Nd, P2_1/c (No. 14) (±3 kJ/mol per atom)

compound	a (Å)	b (Å)	c (Å)	β (°)	volume per formula unit (Å³)	Z–S distance (Å)	formation energy (kJ/mol)
La2SiS5	7.579	12.584	7.853	101.4	183.5	2.83	-1480
Ce2SiS5	7.504	12.487	7.773	101.5	178.5	2.80	-1456
Pr2SiS5	7.463	12.421	7.734	101.5	175.6	2.78	-1430
Nd2SiS5	7.439	12.366	7.703	101.5	173.6	2.76	-1425